## Crystal structures of YGa3 (calculated, from a machine-learned potential, ±0.6 kcal/mol)

1) P6_3/mmc, 75.5 Å³ per formula unit, relative energy 0.0 kcal/mol
   Y: 12 Ga at 3.01–3.11 Å, 8 Y at 4.24–4.51 Å
   Ga: 6 Ga at 2.75 Å, 4 Y at 3.01–3.11 Å
2) Pm-3m, 75.4 Å³ per formula unit, relative energy 1.8 kcal/mol
   Y: 12 Ga at 2.99 Å, 6 Y at 4.23 Å
   Ga: 8 Ga at 2.99 Å, 4 Y at 2.99 Å

---

## Crystal structures of YHo3 (±3 kJ/mol)

A) Pm-3m, 122.7 Å³ per formula unit, energy above the lowest 12.7 kJ/mol; a = 4.970 Å
   Y (0.000, 0.000, 0.000): 12 Ho at 3.51 Å
   Ho (0.000, 0.500, 0.500): 8 Ho at 3.51 Å, 4 Y at 3.51 Å

B) P6_3/mmc, 124.0 Å³ per formula unit, energy above the lowest 0.0 kJ/mol; a = 7.130 Å, c = 5.632 Å
   Y (0.333, 0.667, 0.750): 12 Ho at 3.50–3.56 Å
   Ho (0.166, 0.331, 0.250): 8 Ho at 3.48–3.59 Å, 4 Y at 3.50–3.56 Å

C) I4/mmm, 122.8 Å³ per formula unit, energy above the lowest 12.5 kJ/mol; a = 4.969 Å, c = 9.943 Å
   Y (0.500, 0.500, 0.500): 12 Ho at 3.51 Å
   Ho (0.000, 0.500, 0.250): 8 Ho at 3.51 Å, 4 Y at 3.51 Å
   Ho (0.000, 0.000, 0.500): 4 Y at 3.51 Å, 8 Ho at 3.51 Å

---

## Crystal structures of YIn (±7 meV/atom)

1) Pm-3m, 51.4 Å³ per formula unit, energy above the lowest 0 meV/atom
   Y: 8 In at 3.22 Å, 6 Y at 3.72 Å
   In: 8 Y at 3.22 Å
2) P4/mmm, 51.2 Å³ per formula unit, energy above the lowest 0 meV/atom
   Y: 8 In at 3.25 Å, 6 Y at 3.47–4.25 Å
   In: 8 Y at 3.25 Å, 4 In at 3.47 Å